## Crystal structures (calculated, ±0.7 kcal/mol per atom)

SnBO3
Space group Cc (No. 9), 40 atoms in the conventional cell
Cell: a = 5.117 Å, b = 8.789 Å, c = 12.623 Å, β = 97.30 °
Sn ×4 at 0.6437 0.1257 0.6279; neighbours 3 O at 2.05–2.22 Å
Sn ×4 at 0.7929 0.5235 0.8717; neighbours 5 O at 1.96–2.06 Å
B ×4 at 0.6964 0.5425 0.1224; neighbours 3 O at 1.34–1.40 Å
B ×4 at 0.7998 0.1427 0.3702; neighbours 3 O at 1.37 Å
O ×4 at 0.9112 0.9941 0.8490; neighbours 1 B at 1.37 Å, 1 Sn at 1.96 Å
O ×4 at 0.0385 0.6495 0.3836; neighbours 1 B at 1.37 Å, 1 Sn at 1.97 Å
O ×4 at 0.5177 0.6528 0.1259; neighbours 1 B at 1.34 Å, 1 Sn at 2.05 Å
O ×4 at 0.8080 0.4932 0.0336; neighbours 1 B at 1.39 Å, 2 Sn at 2.05–2.22 Å
O ×4 at 0.8189 0.5385 0.7104; neighbours 1 B at 1.40 Å, 2 Sn at 2.06–2.21 Å
O ×4 at 0.4481 0.7724 0.3818; neighbours 1 B at 1.37 Å, 1 Sn at 1.96 Å
Volume 70.4 Å³ per formula unit, formation energy -242 kcal/mol

SnBO3
Space group P1 (No. 1), 5 atoms in the conventional cell
Cell: a = 3.432 Å, b = 4.341 Å, c = 4.349 Å, α = 72.10 °, β = 82.89 °, γ = 82.51 °
Sn ×1 at 0.0049 0.8397 0.8637; neighbours 6 O at 2.01–2.79 Å
B ×1 at 0.3900 0.4204 0.4175; neighbours 3 O at 1.36–1.39 Å
O ×1 at 0.0795 0.5984 0.5290; neighbours 1 B at 1.36 Å, 2 Sn at 2.01–2.79 Å
O ×1 at 0.5031 0.1060 0.5992; neighbours 1 B at 1.38 Å, 2 Sn at 2.19 Å
O ×1 at 0.5225 0.5355 0.0906; neighbours 1 B at 1.39 Å, 2 Sn at 2.20–2.21 Å
Volume 60.9 Å³ per formula unit, formation energy -217 kcal/mol

SrSnB2O6
Space group R-3 (No. 148), 30 atoms in the conventional cell
Cell: a = 4.924 Å, c = 16.723 Å
Sr ×3 at 0.3333 0.6667 0.6667; neighbours 12 O at 2.52–3.37 Å
Sn ×3 at 0.6667 0.3333 0.8333; neighbours 6 O at 2.04 Å
B ×6 at 0.0000 0.0000 0.7648; neighbours 3 O at 1.37 Å
O ×18 at 0.2992 0.0466 0.7614; neighbours 1 B at 1.37 Å, 1 Sn at 2.04 Å, 2 Sr at 2.52–3.37 Å
Volume 117.1 Å³ per formula unit, formation energy -633 kcal/mol

Sr2B11O22
Space group P2_1 (No. 4), 70 atoms in the conventional cell
Cell: a = 6.621 Å, b = 18.970 Å, c = 6.656 Å, β = 119.65 °
Sr ×2 at 0.9373 0.5196 0.0571; neighbours 11 O at 2.50–3.21 Å
Sr ×2 at 0.4175 0.8891 0.6485; neighbours 11 O at 2.53–2.84 Å
B ×2 at 0.0418 0.5205 0.6524; neighbours 3 O at 1.35–1.38 Å
B ×2 at 0.4387 0.5518 0.9640; neighbours 4 O at 1.44–1.49 Å
B ×2 at 0.3531 0.5238 0.5654; neighbours 3 O at 1.35–1.40 Å
B ×2 at 0.6140 0.5449 0.3882; neighbours 4 O at 1.44–1.51 Å
B ×2 at 0.5388 0.6567 0.2005; neighbours 3 O at 1.34–1.39 Å
B ×2 at 0.5170 0.8621 0.2406; neighbours 3 O at 1.35–1.38 Å
B ×2 at 0.9217 0.8498 0.5519; neighbours 4 O at 1.41–1.76 Å
B ×2 at 0.8266 0.8756 0.1535; neighbours 3 O at 1.36–1.38 Å
B ×2 at 0.0763 0.8538 0.9760; neighbours 4 O at 1.44–1.50 Å
B ×2 at 0.9812 0.7362 0.7961; neighbours 3 O at 1.32–1.42 Å
B ×2 at 0.1781 0.7295 0.5656; neighbours 4 O at 1.41–1.49 Å
O ×2 at 0.8143 0.5133 0.5925; neighbours 2 B at 1.36–1.48 Å, 2 Sr at 2.78–2.84 Å
O ×2 at 0.1978 0.5276 0.8798; neighbours 2 B at 1.35–1.48 Å, 1 Sr at 2.53 Å
O ×2 at 0.1180 0.5141 0.4941; neighbours 2 B at 1.38–1.40 Å, 1 Sr at 2.54 Å
O ×2 at 0.5095 0.5335 0.7903; neighbours 2 B at 1.35–1.49 Å, 1 Sr at 2.50 Å
O ×2 at 0.4465 0.6275 0.9890; neighbours 2 B at 1.34–1.44 Å
O ×2 at 0.6022 0.5170 0.1784; neighbours 2 B at 1.45 Å, 2 Sr at 2.71 Å
O ×2 at 0.4022 0.5167 0.3909; neighbours 2 B at 1.36–1.51 Å, 2 Sr at 2.77 Å
O ×2 at 0.6215 0.6206 0.4011; neighbours 2 B at 1.35–1.44 Å
O ×2 at 0.5478 0.7298 0.2060; neighbours 1 B at 1.39 Å
O ×2 at 0.2939 0.8735 0.1835; neighbours 2 B at 1.35–1.47 Å, 2 Sr at 2.80–3.19 Å
O ×2 at 0.6784 0.8546 0.4724; neighbours 2 B at 1.38–1.43 Å, 1 Sr at 2.61 Å
O ×2 at 0.5925 0.8707 0.0818; neighbours 2 B at 1.38 Å, 1 Sr at 2.54 Å
O ×2 at 0.9830 0.8693 0.3821; neighbours 2 B at 1.36–1.43 Å, 1 Sr at 2.55 Å
O ×2 at 0.9876 0.7593 0.5962; neighbours 3 B at 1.42–1.76 Å
O ×2 at 0.0762 0.8789 0.7687; neighbours 2 B at 1.41–1.46 Å, 2 Sr at 2.75–2.93 Å
O ×2 at 0.8837 0.8911 0.9885; neighbours 2 B at 1.36–1.50 Å, 2 Sr at 2.78 Å
O ×2 at 0.0267 0.7795 0.9696; neighbours 2 B at 1.32–1.44 Å
O ×2 at 0.9328 0.6672 0.8181; neighbours 1 B at 1.37 Å, 1 Sr at 3.21 Å
O ×2 at 0.1327 0.6541 0.4985; neighbours 1 O at 1.33 Å, 1 B at 1.48 Å
O ×2 at 0.2872 0.7685 0.4665; neighbours 1 B at 1.41 Å, 1 O at 1.56 Å, 1 Sr at 2.53 Å
O ×2 at 0.4112 0.7485 0.7278; neighbours 1 B at 1.42 Å, 1 O at 1.56 Å, 1 Sr at 2.72 Å
O ×2 at 0.0108 0.6494 0.2695; neighbours 1 O at 1.33 Å, 1 Sr at 2.76 Å
Volume 363.3 Å³ per formula unit, formation energy -1947 kcal/mol

SrB2O4
Space group Pa-3 (No. 205), 84 atoms in the conventional cell
Cell: a = 9.181 Å
Sr ×8 at 0.8706 0.6294 0.3706; neighbours 12 O at 2.51–3.13 Å
Sr ×4 at 0.5000 0.0000 0.0000; neighbours 12 O at 2.72–2.93 Å
B ×24 at 0.3121 0.3390 0.8866; neighbours 4 O at 1.46–1.49 Å
O ×24 at 0.0928 0.7809 0.0031; neighbours 2 B at 1.48 Å, 3 Sr at 2.51–3.13 Å
O ×24 at 0.8255 0.7586 0.6158; neighbours 2 B at 1.46–1.49 Å, 3 Sr at 2.58–2.93 Å
Volume 64.5 Å³ per formula unit, formation energy -494 kcal/mol

SrBO3
Space group Pnma (No. 62), 20 atoms in the conventional cell
Cell: a = 6.828 Å, b = 5.768 Å, c = 6.820 Å
Sr ×4 at 0.8316 0.7500 0.1408; neighbours 8 O at 2.53–2.73 Å
B ×4 at 0.9152 0.7500 0.7166; neighbours 3 O at 1.35–1.40 Å
O ×8 at 0.8934 0.9588 0.8027; neighbours 1 B at 1.35 Å, 3 Sr at 2.53–2.64 Å
O ×4 at 0.9639 0.7500 0.5178; neighbours 1 B at 1.40 Å, 2 Sr at 2.72 Å
Volume 67.2 Å³ per formula unit, formation energy -303 kcal/mol

SrB8O15
Space group P2_1 (No. 4), 48 atoms in the conventional cell
Cell: a = 8.089 Å, b = 8.325 Å, c = 9.249 Å, β = 110.03 °
Sr ×2 at 0.2392 0.3710 0.2569; neighbours 9 O at 2.52–3.24 Å
B ×2 at 0.1017 0.9344 0.5242; neighbours 3 O at 1.32–1.39 Å
B ×2 at 0.9963 0.0362 0.0272; neighbours 3 O at 1.35 Å
B ×2 at 0.1827 0.9999 0.2950; neighbours 4 O at 1.45–1.51 Å
B ×2 at 0.4737 0.0416 0.4901; neighbours 3 O at 1.36 Å
B ×2 at 0.5588 0.2872 0.6607; neighbours 4 O at 1.45–1.54 Å
B ×2 at 0.8317 0.2846 0.9164; neighbours 4 O at 1.44–1.52 Å
B ×2 at 0.3330 0.9375 0.7879; neighbours 3 O at 1.36–1.40 Å
B ×2 at 0.5269 0.3120 0.9121; neighbours 3 O at 1.34–1.41 Å
O ×2 at 0.7432 0.3519 0.7551; neighbours 3 B at 1.51–1.54 Å
O ×2 at 0.4765 0.3885 0.5280; neighbours 2 B at 1.36–1.45 Å, 1 Sr at 2.59 Å
O ×2 at 0.5834 0.1246 0.6125; neighbours 2 B at 1.36–1.46 Å, 1 Sr at 2.61 Å
O ×2 at 0.9850 0.3771 0.9992; neighbours 2 B at 1.36–1.44 Å, 1 Sr at 2.56 Å
O ×2 at 0.0634 0.9511 0.3745; neighbours 2 B at 1.32–1.46 Å
O ×2 at 0.7456 0.5234 0.1292; neighbours 1 B at 1.36 Å
O ×2 at 0.0889 0.1011 0.1653; neighbours 2 B at 1.35–1.45 Å, 1 Sr at 2.56 Å
O ×2 at 0.2685 0.9308 0.6310; neighbours 2 B at 1.36 Å
O ×2 at 0.0328 0.4122 0.4162; neighbours 1 B at 1.39 Å, 1 Sr at 2.60 Å
O ×2 at 0.3229 0.1032 0.3892; neighbours 2 B at 1.36–1.45 Å, 1 Sr at 2.52 Å
O ×2 at 0.4536 0.2884 0.7604; neighbours 2 B at 1.34–1.45 Å
O ×2 at 0.7005 0.2950 0.9943; neighbours 2 B at 1.36–1.48 Å
O ×2 at 0.5836 0.8654 0.0087; neighbours 1 B at 1.41 Å, 1 O at 1.45 Å, 1 Sr at 3.24 Å
O ×2 at 0.4936 0.8563 0.8441; neighbours 1 B at 1.40 Å, 1 O at 1.45 Å, 1 Sr at 2.63 Å
O ×2 at 0.8782 0.1179 0.9084; neighbours 2 B at 1.37–1.45 Å, 1 Sr at 2.54 Å
Volume 292.6 Å³ per formula unit, formation energy -1333 kcal/mol

Sr3B2O6
Space group R-3c (No. 167), 66 atoms in the conventional cell
Cell: a = 9.011 Å, c = 12.464 Å
Sr ×18 at 0.0220 0.3333 0.5833; neighbours 8 O at 2.48–2.89 Å
B ×12 at 0.3333 0.6667 0.5510; neighbours 3 O at 1.39 Å
O ×36 at 0.6772 0.4923 0.7191; neighbours 1 B at 1.39 Å, 4 Sr at 2.48–2.89 Å
Volume 146.1 Å³ per formula unit, formation energy -815 kcal/mol
Same arrangement of atoms: Ca3B2O6, Ba3B2O6, Eu3B2O6

---

## Crystal structures (±0.03 eV/atom)

### SrB2O4
Space group Pbcn (No. 60), 28 atoms in the conventional cell
Cell: a = 11.985 Å, b = 4.324 Å, c = 6.544 Å
Sr ×4 at 0.0000 0.7388 0.2500
B ×8 at 0.8058 0.1690 0.3738
O ×8 at 0.0906 0.7361 0.5948
O ×8 at 0.7106 0.3486 0.3527
Volume 84.8 Å³ per formula unit, formation energy -3.041 eV/atom

---

### SrB4O7
Space group Pmn2_1 (No. 31), 24 atoms in the conventional cell
Cell: a = 10.667 Å, b = 4.405 Å, c = 4.213 Å
Sr ×2 at 0.5000 0.7887 0.4982
B ×4 at 0.2491 0.8216 0.0069
B ×4 at 0.3783 0.3257 0.0303
O ×4 at 0.3595 0.6440 0.9581
O ×4 at 0.8649 0.7254 0.8683
O ×4 at 0.7770 0.8670 0.3644
O ×2 at 0.5000 0.2247 0.9239
Volume 99.0 Å³ per formula unit, formation energy -2.971 eV/atom